## Sm3Sc polymorphs (computed, machine-learned potential, ±3 kJ/mol)

a) P6_3/mmc, 122.0 Å³ per formula unit, energy above the lowest 0.0 kJ/mol; a = 7.075 Å, c = 5.627 Å
   Sm (0.170, 0.340, 0.250): 4 Sc at 3.45–3.54 Å, 12 Sm at 3.46–4.93 Å
   Sc (0.667, 0.333, 0.250): 12 Sm at 3.45–3.54 Å
b) I4/mmm, 120.7 Å³ per formula unit, energy above the lowest 7.1 kJ/mol; a = 4.956 Å, c = 9.828 Å
   Sm (0.000, 0.500, 0.250): 10 Sm at 3.49–4.91 Å, 4 Sc at 3.49 Å
   Sm (0.500, 0.500, 0.000): 8 Sm at 3.49 Å, 4 Sc at 3.50 Å
   Sc (0.500, 0.500, 0.500): 12 Sm at 3.49 Å